Crystal structures (calculated, ±0.03 eV/atom)

### Ca8Mn5Ti3O20
Space group P1 (No. 1), 144 atoms in the conventional cell
Cell: a = 10.991 Å, b = 11.117 Å, c = 15.223 Å, α = 89.78 °, β = 89.17 °, γ = 88.72 °
Ca: neighbours 6 to 9 O at 2.20–3.11 Å
Ti: neighbours 4 to 6 O at 1.75–2.59 Å
Mn: neighbours 4 to 6 O at 1.82–2.51 Å
O: neighbours 0 to 2 Mn at 1.82–2.51 Å, 2 to 4 Ca at 2.20–3.11 Å, 0 to 2 Ti at 1.75–2.59 Å
Volume 464.8 Å³ per formula unit, formation energy -2.889 eV/atom

---

### Ca8Mn5Ti3O22
Space group P1 (No. 1), 152 atoms in the conventional cell
Cell: a = 10.690 Å, b = 10.767 Å, c = 15.396 Å, α = 89.73 °, β = 89.64 °, γ = 89.19 °
Ca: neighbours 7 to 12 O at 2.22–3.14 Å
Ti: neighbours 4 to 6 O at 1.75–2.26 Å
Mn: neighbours 4 to 6 O at 1.79–2.50 Å
O: neighbours 0 to 2 Ti at 1.75–2.26 Å, 2 to 4 Ca at 2.22–3.14 Å, 0 to 2 Mn at 1.79–2.50 Å
Volume 443.0 Å³ per formula unit, formation energy -2.890 eV/atom

---

### Ca8Mn7TiO23
Space group P1 (No. 1), 156 atoms in the conventional cell
Cell: a = 10.574 Å, b = 10.618 Å, c = 15.033 Å, α = 89.93 °, β = 89.84 °, γ = 89.75 °
Ca: neighbours 8 to 12 O at 2.23–3.14 Å
Ti: neighbours 4 to 6 O at 1.77–2.38 Å
Mn: neighbours 4 to 6 O at 1.79–2.26 Å
O: neighbours 0 to 2 Mn at 1.79–2.26 Å, 2 to 4 Ca at 2.23–3.14 Å, 0 to 2 Ti at 1.77–2.38 Å
Volume 422.0 Å³ per formula unit, formation energy -2.661 eV/atom

---

### Ca8Mn5Ti3O20
Space group P1 (No. 1), 36 atoms in the conventional cell
Cell: a = 7.544 Å, b = 7.807 Å, c = 7.847 Å, α = 88.90 °, β = 87.61 °, γ = 89.76 °
Ca ×1 at 0.2826 0.2297 0.7585; neighbours 7 O at 2.32–2.62 Å
Ca ×1 at 0.2970 0.2340 0.3145; neighbours 7 O at 2.38–2.65 Å
Ca ×1 at 0.7506 0.2558 0.7362; neighbours 6 O at 2.29–2.47 Å
Ca ×1 at 0.7305 0.2432 0.2077; neighbours 8 O at 2.29–3.14 Å
Ca ×1 at 0.2374 0.7545 0.6809; neighbours 7 O at 2.34–2.57 Å
Ca ×1 at 0.2931 0.7176 0.2685; neighbours 8 O at 2.36–3.01 Å
Ca ×1 at 0.7105 0.7471 0.7510; neighbours 7 O at 2.32–2.67 Å
Ca ×1 at 0.7213 0.7223 0.2806; neighbours 8 O at 2.28–2.82 Å
Ti ×1 at 0.0188 0.9778 0.0232; neighbours 4 O at 1.76–1.91 Å
Ti ×1 at 0.9863 0.0002 0.4510; neighbours 5 O at 1.81–2.10 Å
Ti ×1 at 0.0099 0.5485 0.9724; neighbours 4 O at 1.75–1.92 Å
Mn ×1 at 0.4909 0.9855 0.0181; neighbours 5 O at 1.88–2.11 Å
Mn ×1 at 0.5167 0.9978 0.5227; neighbours 6 O at 2.03–2.37 Å
Mn ×1 at 0.9968 0.4881 0.4569; neighbours 5 O at 2.01–2.18 Å
Mn ×1 at 0.5017 0.4903 0.9983; neighbours 5 O at 2.01–2.23 Å
Mn ×1 at 0.5040 0.4873 0.5119; neighbours 5 O at 1.85–2.05 Å
O ×1 at 0.8757 0.9666 0.2122; neighbours 2 Ti at 1.80–2.10 Å, 2 Ca at 2.28–2.42 Å
O ×1 at 0.4484 0.9429 0.7878; neighbours 2 Mn at 1.88–2.16 Å, 3 Ca at 2.36–2.57 Å
O ×1 at 0.5258 0.0302 0.2585; neighbours 2 Mn at 1.95–2.08 Å, 4 Ca at 2.29–3.01 Å
O ×1 at 0.9931 0.7795 0.8871; neighbours 2 Ti at 1.91 Å, 2 Ca at 2.41–2.44 Å
O ×1 at 0.0062 0.5633 0.1945; neighbours 1 Ti at 1.75 Å, 1 Mn at 2.13 Å, 2 Ca at 2.55–2.57 Å
O ×1 at 0.5105 0.4607 0.2527; neighbours 2 Mn at 2.01–2.05 Å, 4 Ca at 2.39–2.61 Å
O ×1 at 0.9945 0.1780 0.9115; neighbours 1 Ti at 1.79 Å, 3 Ca at 2.41–3.05 Å
O ×1 at 0.9804 0.2364 0.3731; neighbours 1 Ti at 1.93 Å, 1 Mn at 2.09 Å, 2 Ca at 2.33–2.41 Å
O ×1 at 0.5269 0.2264 0.9609; neighbours 2 Mn at 1.94–2.09 Å, 3 Ca at 2.40–2.53 Å
O ×1 at 0.5167 0.2546 0.5589; neighbours 2 Mn at 1.85–2.03 Å, 4 Ca at 2.29–3.14 Å
O ×1 at 0.0352 0.7644 0.4547; neighbours 1 Ti at 1.88 Å, 1 Mn at 2.18 Å, 3 Ca at 2.39–2.81 Å
O ×1 at 0.5471 0.7486 0.0451; neighbours 2 Mn at 1.91–2.09 Å, 3 Ca at 2.32–2.57 Å
O ×1 at 0.4875 0.7335 0.4954; neighbours 2 Mn at 1.93–2.09 Å, 4 Ca at 2.34–2.67 Å
O ×1 at 0.2266 0.9740 0.1172; neighbours 1 Ti at 1.76 Å, 1 Mn at 2.11 Å, 2 Ca at 2.37–2.65 Å
O ×1 at 0.2055 0.0387 0.5433; neighbours 1 Ti at 1.86 Å, 3 Ca at 2.37–2.46 Å, 1 Mn at 2.37 Å
O ×1 at 0.7956 0.9940 0.5996; neighbours 1 Ti at 1.81 Å, 1 Mn at 2.21 Å, 2 Ca at 2.32–2.34 Å
O ×1 at 0.2392 0.5028 0.8968; neighbours 1 Ti at 1.84 Å, 1 Mn at 2.17 Å, 2 Ca at 2.43–2.57 Å
O ×1 at 0.2508 0.4710 0.5250; neighbours 2 Mn at 1.91–2.01 Å, 4 Ca at 2.52–2.77 Å
O ×1 at 0.7880 0.4859 0.9177; neighbours 1 Ti at 1.82 Å, 1 Mn at 2.23 Å, 3 Ca at 2.34–2.95 Å
O ×1 at 0.7482 0.5187 0.5556; neighbours 2 Mn at 1.91–2.01 Å, 3 Ca at 2.38–2.67 Å
Volume 461.7 Å³ per formula unit, formation energy -2.876 eV/atom

---

### Ca8Mn6Ti2O23
Space group P1 (No. 1), 156 atoms in the conventional cell
Cell: a = 10.618 Å, b = 10.654 Å, c = 15.097 Å, α = 89.85 °, β = 89.76 °, γ = 89.83 °
Ca: neighbours 8 to 12 O at 2.24–3.15 Å
Ti: neighbours 4 to 6 O at 1.76–2.25 Å
Mn: neighbours 4 to 6 O at 1.80–2.51 Å
O: neighbours 0 to 2 Ti at 1.76–2.25 Å, 2 to 4 Ca at 2.24–3.15 Å, 0 to 2 Mn at 1.80–2.51 Å
Volume 427.0 Å³ per formula unit, formation energy -2.774 eV/atom

---

### Ca4Mn3TiO11
Space group P1 (No. 1), 38 atoms in the conventional cell
Cell: a = 7.501 Å, b = 7.505 Å, c = 7.610 Å, α = 89.99 °, β = 89.63 °, γ = 89.86 °
Ca ×1 at 0.2423 0.2669 0.2559; neighbours 10 O at 2.31–3.10 Å
Ca ×1 at 0.2382 0.2669 0.7572; neighbours 11 O at 2.39–3.08 Å
Ca ×1 at 0.2595 0.7524 0.2408; neighbours 10 O at 2.31–3.14 Å
Ca ×1 at 0.2745 0.7433 0.7310; neighbours 11 O at 2.40–3.12 Å
Ca ×1 at 0.7425 0.2422 0.2716; neighbours 10 O at 2.26–3.15 Å
Ca ×1 at 0.7256 0.2696 0.7691; neighbours 10 O at 2.34–3.09 Å
Ca ×1 at 0.7603 0.7348 0.2381; neighbours 9 O at 2.27–3.00 Å
Ca ×1 at 0.7685 0.7418 0.7104; neighbours 9 O at 2.32–2.94 Å
Ti ×1 at 0.9876 0.0016 0.9733; neighbours 5 O at 1.74–1.93 Å
Ti ×1 at 0.5002 0.9933 0.0033; neighbours 6 O at 1.89–2.03 Å
Mn ×1 at 0.0046 0.0007 0.5021; neighbours 5 O at 1.87–1.98 Å
Mn ×1 at 0.9959 0.4984 0.0019; neighbours 6 O at 1.89–1.97 Å
Mn ×1 at 0.0050 0.4953 0.4898; neighbours 6 O at 1.91–1.99 Å
Mn ×1 at 0.5007 0.9986 0.4957; neighbours 6 O at 1.84–2.05 Å
Mn ×1 at 0.4994 0.5020 0.9979; neighbours 5 O at 1.88–1.92 Å
Mn ×1 at 0.5073 0.4990 0.5053; neighbours 5 O at 1.89–1.92 Å
O ×1 at 0.9426 0.0423 0.7525; neighbours 1 Ti at 1.74 Å, 1 Mn at 1.98 Å, 3 Ca at 2.36–2.79 Å
O ×1 at 0.0382 0.5383 0.2437; neighbours 2 Mn at 1.89–1.92 Å, 4 Ca at 2.31–3.15 Å
O ×1 at 0.9707 0.4634 0.7472; neighbours 2 Mn at 1.97–1.99 Å, 4 Ca at 2.35–3.10 Å
O ×1 at 0.4479 0.0358 0.2621; neighbours 1 Mn at 1.84 Å, 1 Ti at 2.03 Å, 3 Ca at 2.32–2.70 Å
O ×1 at 0.5385 0.9629 0.7593; neighbours 1 Ti at 1.89 Å, 1 Mn at 2.05 Å, 3 Ca at 2.42–2.70 Å
O ×1 at 0.5395 0.5385 0.7519; neighbours 2 Mn at 1.91 Å, 4 Ca at 2.32–3.05 Å
O ×1 at 0.2381 0.9570 0.9872; neighbours 2 Ti at 1.91–1.99 Å, 4 Ca at 2.47–3.10 Å
O ×1 at 0.2540 0.0265 0.5526; neighbours 2 Mn at 1.91 Å, 4 Ca at 2.39–3.14 Å
O ×1 at 0.2476 0.5321 0.9722; neighbours 2 Mn at 1.91 Å, 4 Ca at 2.43–2.94 Å
O ×1 at 0.2583 0.4621 0.5099; neighbours 2 Mn at 1.89–1.92 Å, 4 Ca at 2.39–2.99 Å
O ×1 at 0.7505 0.0220 0.0630; neighbours 2 Ti at 1.91–1.95 Å, 3 Ca at 2.29–2.91 Å
O ×1 at 0.7560 0.9618 0.4494; neighbours 2 Mn at 1.93–1.96 Å, 3 Ca at 2.34–2.58 Å
O ×1 at 0.7442 0.4587 0.0502; neighbours 2 Mn at 1.91–1.94 Å, 3 Ca at 2.34–2.57 Å
O ×1 at 0.7540 0.5226 0.4561; neighbours 2 Mn at 1.89–1.91 Å, 4 Ca at 2.30–3.05 Å
O ×1 at 0.0345 0.2450 0.0343; neighbours 1 Ti at 1.92 Å, 1 Mn at 1.94 Å, 4 Ca at 2.31–3.09 Å
O ×1 at 0.9916 0.2409 0.4363; neighbours 2 Mn at 1.87–1.96 Å, 3 Ca at 2.26–3.08 Å
O ×1 at 0.9513 0.7474 0.9780; neighbours 1 Mn at 1.91 Å, 1 Ti at 1.93 Å, 4 Ca at 2.44–3.07 Å
O ×1 at 0.0365 0.7504 0.5213; neighbours 2 Mn at 1.90–1.94 Å, 4 Ca at 2.40–3.00 Å
O ×1 at 0.4664 0.2492 0.9806; neighbours 1 Mn at 1.92 Å, 1 Ti at 1.94 Å, 4 Ca at 2.42–3.04 Å
O ×1 at 0.5434 0.2467 0.5213; neighbours 2 Mn at 1.90–1.92 Å, 4 Ca at 2.34–3.04 Å
O ×1 at 0.5156 0.7425 0.0641; neighbours 1 Mn at 1.88 Å, 1 Ti at 1.94 Å, 3 Ca at 2.27–3.12 Å
O ×1 at 0.4684 0.7471 0.4630; neighbours 2 Mn at 1.91 Å, 4 Ca at 2.31–2.94 Å
Volume 214.2 Å³ per formula unit, formation energy -2.770 eV/atom

---

### Ca4Mn3TiO12
Space group Pm (No. 6), 80 atoms in the conventional cell
Cell: a = 5.268 Å, b = 14.936 Å, c = 10.623 Å, β = 90.00 °
Ca ×1 at 0.9950 0.5000 0.0137; neighbours 12 O at 2.32–3.15 Å
Ca ×1 at 0.9940 0.0000 0.0209; neighbours 10 O at 2.31–3.00 Å
Ca ×1 at 0.9916 0.5000 0.5213; neighbours 10 O at 2.32–2.99 Å
Ca ×1 at 0.9933 0.0000 0.5208; neighbours 10 O at 2.31–2.99 Å
Ca ×2 at 0.0068 0.2474 0.4834; neighbours 11 O at 2.31–3.13 Å
Ca ×2 at 0.0079 0.2468 0.9778; neighbours 10 O at 2.33–3.01 Å
Ca ×2 at 0.4935 0.2464 0.2328; neighbours 11 O at 2.31–3.14 Å
Ca ×2 at 0.4929 0.2488 0.7289; neighbours 11 O at 2.31–3.15 Å
Ca ×1 at 0.5083 0.5000 0.2735; neighbours 10 O at 2.34–3.05 Å
Ca ×1 at 0.5059 0.0000 0.2718; neighbours 10 O at 2.30–3.00 Å
Ca ×1 at 0.5054 0.5000 0.7633; neighbours 10 O at 2.30–2.98 Å
Ca ×1 at 0.5083 0.0000 0.7699; neighbours 10 O at 2.31–2.99 Å
Ti ×2 at 0.5013 0.6266 0.9975; neighbours 6 O at 1.92–1.95 Å
Ti ×2 at 0.0023 0.6267 0.2508; neighbours 6 O at 1.91–1.96 Å
Mn ×2 at 0.5015 0.1233 0.0007; neighbours 6 O at 1.87–1.92 Å
Mn ×2 at 0.5025 0.6256 0.5017; neighbours 6 O at 1.87–1.92 Å
Mn ×2 at 0.5005 0.1241 0.5010; neighbours 6 O at 1.89–1.91 Å
Mn ×2 at 0.9984 0.1232 0.2511; neighbours 6 O at 1.87–1.92 Å
Mn ×2 at 0.0027 0.6262 0.7472; neighbours 6 O at 1.86–1.92 Å
Mn ×2 at 0.0014 0.1242 0.7504; neighbours 6 O at 1.89–1.91 Å
O ×2 at 0.2073 0.3556 0.1041; neighbours 2 Ti at 1.91–1.94 Å, 3 Ca at 2.35–2.61 Å
O ×2 at 0.2110 0.8574 0.1068; neighbours 2 Mn at 1.92 Å, 3 Ca at 2.33–2.58 Å
O ×2 at 0.2067 0.3561 0.6034; neighbours 2 Mn at 1.89–1.92 Å, 3 Ca at 2.32–2.58 Å
O ×2 at 0.2125 0.8575 0.6069; neighbours 2 Mn at 1.91 Å, 3 Ca at 2.31–2.59 Å
O ×2 at 0.7839 0.3920 0.3975; neighbours 1 Mn at 1.87 Å, 1 Ti at 1.96 Å, 3 Ca at 2.35–2.62 Å
O ×2 at 0.7881 0.8950 0.3950; neighbours 2 Mn at 1.91 Å, 4 Ca at 2.33–3.14 Å
O ×2 at 0.7937 0.3904 0.8902; neighbours 1 Mn at 1.89 Å, 1 Ti at 1.93 Å, 4 Ca at 2.35–3.15 Å
O ×2 at 0.7909 0.8944 0.8947; neighbours 2 Mn at 1.91 Å, 3 Ca at 2.33–2.56 Å
O ×2 at 0.7075 0.3921 0.1441; neighbours 2 Ti at 1.92–1.94 Å, 3 Ca at 2.36–2.63 Å
O ×2 at 0.7100 0.8952 0.1452; neighbours 2 Mn at 1.91 Å, 3 Ca at 2.33–2.58 Å
O ×2 at 0.7073 0.3919 0.6452; neighbours 2 Mn at 1.89–1.92 Å, 3 Ca at 2.30–2.58 Å
O ×2 at 0.7121 0.8941 0.6444; neighbours 2 Mn at 1.91 Å, 4 Ca at 2.33–3.13 Å
O ×2 at 0.2945 0.3573 0.3584; neighbours 1 Mn at 1.89 Å, 1 Ti at 1.93 Å, 3 Ca at 2.37–2.60 Å
O ×2 at 0.2882 0.8578 0.3575; neighbours 2 Mn at 1.91 Å, 3 Ca at 2.31–2.58 Å
O ×2 at 0.2837 0.3562 0.8509; neighbours 1 Mn at 1.86 Å, 1 Ti at 1.95 Å, 4 Ca at 2.34–3.15 Å
O ×2 at 0.2897 0.8568 0.8561; neighbours 2 Mn at 1.91 Å, 3 Ca at 2.34–2.60 Å
O ×2 at 0.5675 0.2460 0.0062; neighbours 1 Mn at 1.87 Å, 1 Ti at 1.94 Å, 4 Ca at 2.34–2.97 Å
O ×2 at 0.5713 0.2489 0.5071; neighbours 2 Mn at 1.90 Å, 4 Ca at 2.31–2.98 Å
O ×1 at 0.4287 0.5000 0.4960; neighbours 2 Mn at 1.92 Å, 4 Ca at 2.32–2.98 Å
O ×1 at 0.4284 0.0000 0.4950; neighbours 2 Mn at 1.89 Å, 4 Ca at 2.31–2.99 Å
O ×1 at 0.4326 0.5000 0.9890; neighbours 2 Ti at 1.93 Å, 4 Ca at 2.32–3.05 Å
O ×1 at 0.4280 0.0000 0.9924; neighbours 2 Mn at 1.88 Å, 4 Ca at 2.31–3.00 Å
O ×1 at 0.0681 0.5000 0.2428; neighbours 2 Ti at 1.93 Å, 4 Ca at 2.34–2.99 Å
O ×1 at 0.0722 0.0000 0.2440; neighbours 2 Mn at 1.88 Å, 4 Ca at 2.30–3.00 Å
O ×1 at 0.0698 0.5000 0.7419; neighbours 2 Mn at 1.92 Å, 4 Ca at 2.31–2.98 Å
O ×1 at 0.0726 0.0000 0.7435; neighbours 2 Mn at 1.89 Å, 4 Ca at 2.31–2.99 Å
O ×2 at 0.9327 0.2461 0.2582; neighbours 1 Mn at 1.87 Å, 1 Ti at 1.94 Å, 4 Ca at 2.33–3.01 Å
O ×2 at 0.9288 0.2487 0.7549; neighbours 2 Mn at 1.90 Å, 4 Ca at 2.31–2.98 Å
Volume 209.0 Å³ per formula unit, formation energy -2.771 eV/atom

---

### Ca4Mn3TiO10
Space group P1 (No. 1), 36 atoms in the conventional cell
Cell: a = 7.632 Å, b = 7.755 Å, c = 7.787 Å, α = 88.80 °, β = 89.83 °, γ = 89.65 °
Ca ×1 at 0.2778 0.2305 0.7633; neighbours 8 O at 2.28–3.13 Å
Ca ×1 at 0.2918 0.2250 0.2960; neighbours 7 O at 2.33–2.83 Å
Ca ×1 at 0.7370 0.2475 0.7394; neighbours 6 O at 2.29–2.44 Å
Ca ×1 at 0.7241 0.2375 0.2968; neighbours 8 O at 2.30–3.06 Å
Ca ×1 at 0.2424 0.7442 0.6954; neighbours 7 O at 2.32–2.56 Å
Ca ×1 at 0.3042 0.7452 0.2759; neighbours 8 O at 2.42–2.71 Å
Ca ×1 at 0.7394 0.7416 0.7181; neighbours 8 O at 2.34–2.98 Å
Ca ×1 at 0.7319 0.7520 0.2871; neighbours 9 O at 2.31–2.96 Å
Ti ×1 at 0.0186 0.9881 0.0120; neighbours 4 O at 1.77–1.88 Å
Ti ×1 at 0.0080 0.5565 0.9833; neighbours 4 O at 1.77–1.88 Å
Mn ×1 at 0.9914 0.9981 0.4673; neighbours 5 O at 2.02–2.23 Å
Mn ×1 at 0.5003 0.9875 0.0142; neighbours 5 O at 1.89–2.11 Å
Mn ×1 at 0.4998 0.9912 0.5268; neighbours 6 O at 1.89–2.06 Å
Mn ×1 at 0.0006 0.4958 0.4710; neighbours 5 O at 1.88–2.16 Å
Mn ×1 at 0.5135 0.4908 0.0029; neighbours 5 O at 1.96–2.32 Å
Mn ×1 at 0.4991 0.4852 0.5022; neighbours 5 O at 1.86–1.97 Å
O ×1 at 0.8846 0.9946 0.2008; neighbours 1 Ti at 1.79 Å, 1 Mn at 2.23 Å, 2 Ca at 2.31–2.37 Å
O ×1 at 0.4522 0.9488 0.7789; neighbours 2 Mn at 1.90–2.02 Å, 3 Ca at 2.36–2.76 Å
O ×1 at 0.5289 0.0151 0.2657; neighbours 2 Mn at 1.99–2.05 Å, 4 Ca at 2.30–2.71 Å
O ×1 at 0.9966 0.7823 0.8900; neighbours 2 Ti at 1.88 Å, 2 Ca at 2.41–2.43 Å
O ×1 at 0.0094 0.5894 0.2081; neighbours 1 Ti at 1.77 Å, 1 Mn at 2.16 Å, 2 Ca at 2.54–2.62 Å
O ×1 at 0.4954 0.4530 0.2522; neighbours 2 Mn at 1.96 Å, 4 Ca at 2.38–2.96 Å
O ×1 at 0.9983 0.1602 0.8583; neighbours 1 Ti at 1.78 Å, 2 Ca at 2.29–2.32 Å
O ×1 at 0.0128 0.2619 0.4121; neighbours 2 Mn at 1.88–2.09 Å, 2 Ca at 2.33–2.39 Å
O ×1 at 0.5223 0.2296 0.9580; neighbours 2 Mn at 1.93–2.06 Å, 3 Ca at 2.36–3.06 Å
O ×1 at 0.4826 0.2497 0.5506; neighbours 2 Mn at 1.86–2.02 Å, 4 Ca at 2.28–2.70 Å
O ×1 at 0.9750 0.7321 0.5253; neighbours 2 Mn at 1.90–2.11 Å, 3 Ca at 2.34–2.63 Å
O ×1 at 0.5425 0.7487 0.0493; neighbours 2 Mn at 1.89–2.05 Å, 3 Ca at 2.35–2.98 Å
O ×1 at 0.5164 0.7268 0.5056; neighbours 2 Mn at 1.88–2.06 Å, 4 Ca at 2.37–2.56 Å
O ×1 at 0.2348 0.9948 0.0917; neighbours 1 Ti at 1.77 Å, 1 Mn at 2.11 Å, 3 Ca at 2.44–3.13 Å
O ×1 at 0.2536 0.9751 0.4903; neighbours 2 Mn at 1.91–2.02 Å, 4 Ca at 2.38–2.94 Å
O ×1 at 0.7434 0.0089 0.5625; neighbours 2 Mn at 1.89–2.03 Å, 4 Ca at 2.33–2.96 Å
O ×1 at 0.2267 0.4953 0.9067; neighbours 1 Ti at 1.83 Å, 1 Mn at 2.32 Å, 2 Ca at 2.39–2.51 Å
O ×1 at 0.2481 0.5094 0.5151; neighbours 2 Mn at 1.93 Å, 4 Ca at 2.32–2.88 Å
O ×1 at 0.7952 0.4901 0.9071; neighbours 1 Ti at 1.81 Å, 1 Mn at 2.27 Å, 2 Ca at 2.36–2.45 Å
O ×1 at 0.7515 0.4673 0.5200; neighbours 2 Mn at 1.94–1.95 Å, 4 Ca at 2.39–2.83 Å
Volume 230.4 Å³ per formula unit, formation energy -2.777 eV/atom